# Crystal structures (calculated, ±0.03 eV per atom)

### Na3VP2O9
Space group C2 (No. 5), 60 atoms in the conventional cell
Cell: a = 15.657 Å, b = 7.146 Å, c = 7.119 Å, β = 94.11 °
Na ×2; neighbours 6 O at 2.28–2.51 Å
Na ×2; neighbours 6 O at 2.29–2.52 Å
Na ×4; neighbours 5 O at 2.17–2.77 Å
Na ×4; neighbours 7 O at 2.30–3.02 Å
V ×4; neighbours 6 O at 1.60–2.31 Å
P ×4; neighbours 4 O at 1.50–1.58 Å
P ×4; neighbours 4 O at 1.48–1.61 Å
O ×4; neighbours 1 P at 1.50 Å, 3 Na at 2.17–2.51 Å
O ×4; neighbours 1 P at 1.51 Å, 3 Na at 2.24–2.34 Å
O ×4; neighbours 1 P at 1.58 Å, 1 V at 1.90 Å, 2 Na at 2.52–3.02 Å
O ×4; neighbours 1 P at 1.57 Å, 1 V at 1.91 Å, 1 Na at 2.49 Å
O ×4; neighbours 1 P at 1.60 Å, 1 V at 1.87 Å, 2 Na at 2.38–2.61 Å
O ×4; neighbours 1 P at 1.61 Å, 1 V at 1.84 Å, 2 Na at 2.43–2.77 Å
O ×4; neighbours 1 P at 1.49 Å, 2 Na at 2.28 Å
O ×4; neighbours 1 P at 1.48 Å, 2 Na at 2.39–2.65 Å
O ×4; neighbours 2 V at 1.60–2.31 Å, 1 Na at 2.73 Å
Volume 198.6 Å³ per formula unit, formation energy -36.88 eV per formula unit

---

### Na3VP8O23
Space group P4_132 (No. 213), 140 atoms in the conventional cell
Cell: a = 11.873 Å
Na ×12; neighbours 6 O at 2.35–2.50 Å
V ×4; neighbours 6 O at 1.98 Å
P ×24; neighbours 4 O at 1.47–1.61 Å
P ×8; neighbours 4 O at 1.46–1.56 Å
O ×8; neighbours 1 P at 1.46 Å, 3 Na at 2.50 Å
O ×24; neighbours 1 P at 1.47 Å, 2 Na at 2.35–2.40 Å
O ×12; neighbours 2 P at 1.59 Å
O ×24; neighbours 2 P at 1.56–1.61 Å
O ×24; neighbours 1 P at 1.49 Å, 1 V at 1.98 Å
Volume 418.4 Å³ per formula unit, formation energy -87.09 eV per formula unit

---

### Na2V3P2O13
Space group Pccn (No. 56), 80 atoms in the conventional cell
Cell: a = 10.129 Å, b = 11.922 Å, c = 8.318 Å
Na ×8; neighbours 7 O at 2.31–2.81 Å
V ×4; neighbours 6 O at 1.60–2.55 Å
V ×8; neighbours 5 O at 1.60–1.95 Å
P ×8; neighbours 4 O at 1.53 Å
O ×8; neighbours 1 P at 1.53 Å, 1 V at 1.93 Å, 1 Na at 2.81 Å
O ×8; neighbours 1 P at 1.54 Å, 1 V at 1.95 Å, 1 Na at 2.34 Å
O ×8; neighbours 1 V at 1.60 Å, 2 Na at 2.31–2.51 Å
O ×8; neighbours 2 V at 1.70–1.94 Å, 1 Na at 2.63 Å
O ×4; neighbours 2 V at 1.60–2.55 Å
O ×8; neighbours 1 P at 1.54 Å, 1 V at 1.95 Å, 1 Na at 2.45 Å
O ×8; neighbours 1 P at 1.53 Å, 1 V at 1.98 Å, 1 Na at 2.40 Å
Volume 251.1 Å³ per formula unit, formation energy -50.02 eV per formula unit

---

### NaW7P2O25
Space group P1 (No. 1), 35 atoms in the conventional cell
Cell: a = 5.281 Å, b = 6.561 Å, c = 13.733 Å, α = 96.08 °, β = 100.68 °, γ = 90.22 °
Na ×1; neighbours 8 O at 2.40–2.96 Å
P ×1; neighbours 4 O at 1.52–1.55 Å
P ×1; neighbours 4 O at 1.52–1.54 Å
W ×1; neighbours 6 O at 1.84–2.00 Å
W ×1; neighbours 6 O at 1.85–1.98 Å
W ×1; neighbours 6 O at 1.89–1.97 Å
W ×1; neighbours 6 O at 1.80–2.07 Å
W ×1; neighbours 6 O at 1.81–2.04 Å
W ×1; neighbours 6 O at 1.78–2.07 Å
W ×1; neighbours 6 O at 1.79–2.11 Å
O ×1; neighbours 1 P at 1.53 Å, 1 W at 2.07 Å, 1 Na at 2.40 Å
O ×1; neighbours 1 P at 1.52 Å, 1 W at 2.04 Å
O ×1; neighbours 2 W at 1.84–1.90 Å
O ×1; neighbours 2 W at 1.85–1.89 Å
O ×1; neighbours 2 W at 1.80–2.03 Å, 1 Na at 2.85 Å
O ×1; neighbours 2 W at 1.79–2.02 Å
O ×1; neighbours 1 P at 1.55 Å, 1 W at 2.06 Å, 2 Na at 2.50–2.96 Å
O ×1; neighbours 1 P at 1.54 Å, 1 W at 2.04 Å, 1 Na at 2.61 Å
O ×1; neighbours 2 W at 1.81–2.04 Å, 1 Na at 2.73 Å
O ×1; neighbours 2 W at 1.79–2.02 Å
O ×1; neighbours 2 W at 1.80–1.97 Å
O ×1; neighbours 2 W at 1.81–1.95 Å
O ×1; neighbours 2 W at 1.84–1.90 Å
O ×1; neighbours 2 W at 1.85–1.89 Å
O ×1; neighbours 2 W at 1.81–1.97 Å
O ×1; neighbours 2 W at 1.82–1.94 Å
O ×1; neighbours 2 W at 1.81–1.98 Å
O ×1; neighbours 2 W at 1.82–1.96 Å
O ×1; neighbours 2 W at 1.78–2.00 Å
O ×1; neighbours 2 W at 1.79–1.98 Å
O ×1; neighbours 1 P at 1.54 Å, 1 W at 2.11 Å, 1 Na at 2.55 Å
O ×1; neighbours 1 P at 1.53 Å, 1 W at 2.04 Å
O ×1; neighbours 1 P at 1.52 Å, 1 W at 2.07 Å
O ×1; neighbours 1 P at 1.52 Å, 1 W at 2.07 Å, 1 Na at 2.89 Å
O ×1; neighbours 2 W at 1.85–1.86 Å
Volume 464.8 Å³ per formula unit, formation energy -80.03 eV per formula unit

---

### NaW2PO8
Space group P2_1/m (No. 11), 24 atoms in the conventional cell
Cell: a = 6.592 Å, b = 5.352 Å, c = 8.995 Å, β = 98.62 °
Na ×2; neighbours 9 O at 2.47–2.82 Å
P ×2; neighbours 4 O at 1.52–1.55 Å
W ×2; neighbours 6 O at 1.81–2.14 Å
W ×2; neighbours 6 O at 1.87–2.10 Å
O ×4; neighbours 1 P at 1.53 Å, 1 W at 2.09 Å, 2 Na at 2.69–2.82 Å
O ×2; neighbours 1 P at 1.52 Å, 1 W at 2.10 Å, 1 Na at 2.47 Å
O ×4; neighbours 2 W at 1.81–1.96 Å, 1 Na at 2.62 Å
O ×2; neighbours 2 W at 1.87 Å
O ×2; neighbours 1 P at 1.55 Å, 1 W at 2.14 Å, 2 Na at 2.68 Å
O ×2; neighbours 2 W at 1.81–1.89 Å
Volume 156.9 Å³ per formula unit, formation energy -27.57 eV per formula unit

---

### NaWPO6
Space group P2_1/c (No. 14), 72 atoms in the conventional cell
Cell: a = 6.334 Å, b = 11.873 Å, c = 13.396 Å, β = 116.47 °
Na ×4; neighbours 6 O at 2.31–2.75 Å
Na ×4; neighbours 7 O at 2.39–2.71 Å
P ×4; neighbours 4 O at 1.52–1.54 Å
P ×4; neighbours 4 O at 1.51–1.54 Å
W ×4; neighbours 6 O at 1.72–2.15 Å
W ×4; neighbours 6 O at 1.73–2.12 Å
O ×4; neighbours 1 W at 1.74 Å, 2 Na at 2.34–2.52 Å
O ×4; neighbours 1 W at 1.72 Å, 1 Na at 2.39 Å
O ×4; neighbours 1 W at 1.73 Å, 2 Na at 2.31–2.70 Å
O ×4; neighbours 1 W at 1.73 Å, 2 Na at 2.47–2.50 Å
O ×4; neighbours 1 P at 1.52 Å, 1 W at 2.14 Å, 1 Na at 2.45 Å
O ×4; neighbours 1 P at 1.53 Å, 1 W at 2.15 Å, 2 Na at 2.57–2.75 Å
O ×4; neighbours 1 P at 1.52 Å, 1 W at 2.12 Å, 1 Na at 2.54 Å
O ×4; neighbours 1 P at 1.53 Å, 1 W at 1.97 Å
O ×4; neighbours 1 P at 1.54 Å, 1 W at 1.99 Å
O ×4; neighbours 1 P at 1.54 Å, 1 W at 1.95 Å
O ×4; neighbours 1 P at 1.54 Å, 1 W at 2.00 Å, 1 Na at 2.71 Å
O ×4; neighbours 1 P at 1.51 Å, 1 W at 2.11 Å, 1 Na at 2.34 Å
Volume 112.7 Å³ per formula unit, formation energy -21.68 eV per formula unit


# Crystal structure (±0.03 eV/atom)

Na3YP2O8
Space group Pca2_1 (No. 29), 112 atoms in the conventional cell
Cell: a = 13.696 Å, b = 5.246 Å, c = 18.363 Å
Na ×4 at 0.2839 0.5000 0.5097
Na ×4 at 0.5476 0.5100 0.8521
Na ×4 at 0.6405 0.5070 0.6731
Na ×4 at 0.7027 0.0246 0.7694
Na ×4 at 0.5308 0.9629 0.6116
Na ×4 at 0.6100 0.0010 0.9505
Y ×4 at 0.8909 0.5702 0.6955
Y ×4 at 0.8594 0.9510 0.9282
P ×4 at 0.0256 0.5271 0.5204
P ×4 at 0.2761 0.5002 0.8470
P ×4 at 0.9741 0.0196 0.7753
P ×4 at 0.7738 0.0394 0.6023
O ×4 at 0.6913 0.9283 0.6477
O ×4 at 0.0309 0.7987 0.7396
O ×4 at 0.6200 0.6262 0.5070
O ×4 at 0.7206 0.7146 0.8870
O ×4 at 0.0417 0.8110 0.5010
O ×4 at 0.0573 0.5833 0.9749
O ×4 at 0.5028 0.7283 0.7387
O ×4 at 0.8672 0.8785 0.6114
O ×4 at 0.8657 0.9643 0.7646
O ×4 at 0.8849 0.5570 0.8543
O ×4 at 0.2933 0.6811 0.6255
O ×4 at 0.2484 0.5027 0.7659
O ×4 at 0.4982 0.9666 0.8571
O ×4 at 0.5039 0.4968 0.6026
O ×4 at 0.7489 0.2426 0.8810
O ×4 at 0.7502 0.0415 0.5202
Volume 164.9 Å³ per formula unit, formation energy -2.907 eV/atom